Crystal structures (calculated, ±1.2 kcal/mol per atom)

KGdB4H16
Space group P2_1/c (No. 14), 44 atoms in the conventional cell
Cell: a = 8.390 Å, b = 6.743 Å, c = 8.109 Å, β = 113.82 °
K ×2 at 0.0000 0.5000 0.0000; neighbours 14 H at 2.62–3.13 Å, 6 B at 3.04–3.35 Å
Gd ×2 at 0.5000 0.0000 0.0000; neighbours 12 H at 2.28–2.39 Å, 6 B at 2.52–3.21 Å
B ×4 at 0.3282 0.7015 0.7482; neighbours 4 H at 1.20–1.23 Å, 2 Gd at 2.81–3.21 Å, 1 K at 3.35 Å
B ×4 at 0.2245 0.2997 0.3533; neighbours 4 H at 1.20–1.23 Å, 1 Gd at 2.52 Å, 2 K at 3.04–3.29 Å
H ×4 at 0.3583 0.6943 0.9098; neighbours 1 B at 1.23 Å, 1 Gd at 2.34 Å
H ×4 at 0.3837 0.8573 0.7127; neighbours 1 B at 1.23 Å, 1 Gd at 2.34 Å, 1 K at 3.13 Å
H ×4 at 0.4096 0.5615 0.7247; neighbours 1 B at 1.22 Å, 1 Gd at 2.28 Å
H ×4 at 0.1746 0.6830 0.6586; neighbours 1 B at 1.20 Å, 1 K at 2.62 Å
H ×4 at 0.0935 0.2077 0.2724; neighbours 1 B at 1.20 Å, 2 K at 2.67–2.82 Å
H ×4 at 0.1938 0.4723 0.3812; neighbours 1 B at 1.23 Å, 1 Gd at 2.36 Å, 1 K at 2.86 Å
H ×4 at 0.3163 0.2283 0.4999; neighbours 1 B at 1.22 Å, 1 Gd at 2.39 Å, 1 K at 3.07 Å
H ×4 at 0.3145 0.3065 0.2659; neighbours 1 B at 1.23 Å, 1 Gd at 2.31 Å, 1 K at 2.95 Å
Volume 209.8 Å³ per formula unit, formation energy -165 kcal/mol

Na6Li3Fe6P8O32
Space group P1 (No. 1), 55 atoms in the conventional cell
Cell: a = 6.431 Å, b = 10.416 Å, c = 10.416 Å, α = 88.85 °, β = 72.44 °, γ = 89.82 °
Na ×1 at 0.7804 0.0164 0.1598; neighbours 6 O at 2.33–2.80 Å
Na ×1 at 0.9461 0.5357 0.8366; neighbours 6 O at 2.24–2.87 Å
Na ×1 at 0.0622 0.5431 0.1390; neighbours 5 O at 2.28–2.85 Å
Na ×1 at 0.5930 0.7524 0.0040; neighbours 6 O at 2.24–2.56 Å
Na ×1 at 0.3586 0.2483 0.0014; neighbours 6 O at 2.31–2.67 Å
Na ×1 at 0.1995 0.9464 0.8663; neighbours 5 O at 2.26–2.83 Å
Li ×1 at 0.4505 0.9654 0.5122; neighbours 3 O at 2.07–2.10 Å
Li ×1 at 0.8341 0.2718 0.8736; neighbours 3 O at 1.88–1.96 Å
Li ×1 at 0.9628 0.5462 0.4783; neighbours 4 O at 2.06–2.29 Å
Fe ×1 at 0.3895 0.2514 0.3070; neighbours 6 O at 1.91–2.36 Å
Fe ×1 at 0.3158 0.7500 0.3073; neighbours 6 O at 2.03–2.32 Å
Fe ×1 at 0.9892 0.9986 0.5026; neighbours 6 O at 1.95–2.08 Å
Fe ×1 at 0.6832 0.2490 0.6808; neighbours 6 O at 2.00–2.32 Å
Fe ×1 at 0.6197 0.7514 0.6952; neighbours 6 O at 2.02–2.28 Å
Fe ×1 at 0.4966 0.4975 0.4997; neighbours 6 O at 1.92–2.09 Å
P ×1 at 0.5671 0.5075 0.1712; neighbours 4 O at 1.51–1.56 Å
P ×1 at 0.2358 0.2318 0.5984; neighbours 4 O at 1.51–1.58 Å
P ×1 at 0.1704 0.7381 0.5977; neighbours 4 O at 1.51–1.57 Å
P ×1 at 0.2459 0.0082 0.1768; neighbours 4 O at 1.51–1.57 Å
P ×1 at 0.7448 0.9912 0.8315; neighbours 4 O at 1.52–1.55 Å
P ×1 at 0.8422 0.2632 0.3964; neighbours 4 O at 1.52–1.57 Å
P ×1 at 0.7642 0.7595 0.4047; neighbours 4 O at 1.51–1.58 Å
P ×1 at 0.4421 0.4866 0.8294; neighbours 4 O at 1.52–1.56 Å
O ×1 at 0.6976 0.2306 0.3102; neighbours 1 P at 1.52 Å, 1 Fe at 2.00 Å, 1 Na at 2.71 Å
O ×1 at 0.6233 0.5079 0.3049; neighbours 1 P at 1.54 Å, 1 Fe at 1.95 Å, 1 Na at 2.85 Å
O ×1 at 0.6236 0.7962 0.3169; neighbours 1 P at 1.51 Å, 1 Fe at 2.07 Å, 1 Na at 2.80 Å
O ×1 at 0.7668 0.5458 0.0573; neighbours 1 P at 1.51 Å, 3 Na at 2.24–2.55 Å
O ×1 at 0.3263 0.3413 0.4888; neighbours 1 P at 1.58 Å, 2 Fe at 1.99–2.06 Å
O ×1 at 0.4859 0.3700 0.1551; neighbours 1 P at 1.56 Å, 1 Fe at 1.94 Å, 1 Na at 2.39 Å
O ×1 at 0.2524 0.6227 0.5002; neighbours 1 P at 1.57 Å, 2 Fe at 2.04–2.32 Å, 1 Li at 2.11 Å
O ×1 at 0.4207 0.1022 0.1997; neighbours 1 P at 1.57 Å, 1 Fe at 1.91 Å, 2 Na at 2.40–2.67 Å
O ×1 at 0.3786 0.6010 0.1793; neighbours 1 P at 1.54 Å, 1 Fe at 2.03 Å, 2 Na at 2.28–2.47 Å
O ×1 at 0.2490 0.1179 0.4991; neighbours 1 P at 1.57 Å, 1 Li at 2.08 Å, 2 Fe at 2.08–2.36 Å
O ×1 at 0.3542 0.8770 0.1510; neighbours 1 P at 1.52 Å, 1 Fe at 2.03 Å, 1 Na at 2.24 Å
O ×1 at 0.1967 0.8525 0.4932; neighbours 1 P at 1.57 Å, 2 Fe at 2.00–2.16 Å, 1 Li at 2.07 Å
O ×1 at 0.0104 0.2707 0.6842; neighbours 1 P at 1.51 Å, 1 Li at 1.96 Å, 1 Fe at 2.13 Å
O ×1 at 0.9338 0.9908 0.6975; neighbours 1 P at 1.55 Å, 1 Fe at 1.95 Å, 1 Na at 2.83 Å
O ×1 at 0.9387 0.7029 0.6781; neighbours 1 P at 1.51 Å, 1 Fe at 2.07 Å, 1 Na at 2.39 Å
O ×1 at 0.8270 0.9398 0.9443; neighbours 1 P at 1.52 Å, 3 Na at 2.29–2.42 Å
O ×1 at 0.1667 0.0580 0.0624; neighbours 1 P at 1.51 Å, 3 Na at 2.31–2.42 Å
O ×1 at 0.0773 0.2864 0.3126; neighbours 1 P at 1.52 Å, 1 Fe at 2.02 Å
O ×1 at 0.0511 0.0014 0.3065; neighbours 1 P at 1.54 Å, 1 Fe at 1.96 Å, 1 Na at 2.64 Å
O ×1 at 0.9904 0.7139 0.3279; neighbours 1 P at 1.51 Å, 1 Fe at 2.07 Å, 1 Li at 2.29 Å, 1 Na at 2.61 Å
O ×1 at 0.8138 0.1520 0.5034; neighbours 1 P at 1.56 Å, 2 Fe at 1.95–2.07 Å
O ×1 at 0.6635 0.1311 0.8568; neighbours 1 P at 1.55 Å, 1 Li at 1.88 Å, 1 Fe at 2.16 Å, 1 Na at 2.42 Å
O ×1 at 0.7464 0.8743 0.5038; neighbours 1 P at 1.58 Å, 2 Fe at 2.03–2.28 Å, 1 Li at 2.10 Å
O ×1 at 0.6276 0.3884 0.8257; neighbours 1 P at 1.56 Å, 1 Li at 1.96 Å, 1 Fe at 2.07 Å, 2 Na at 2.54–2.59 Å
O ×1 at 0.5594 0.9055 0.8162; neighbours 1 P at 1.54 Å, 1 Fe at 2.02 Å, 2 Na at 2.26–2.56 Å
O ×1 at 0.7651 0.3812 0.4903; neighbours 1 P at 1.57 Å, 2 Fe at 2.09–2.32 Å, 1 Li at 2.12 Å
O ×1 at 0.5280 0.6193 0.8484; neighbours 1 P at 1.53 Å, 1 Fe at 2.03 Å, 2 Na at 2.29–2.79 Å
O ×1 at 0.6760 0.6478 0.5108; neighbours 1 P at 1.57 Å, 2 Fe at 1.97–2.16 Å, 1 Li at 2.06 Å
O ×1 at 0.2331 0.4480 0.9370; neighbours 1 P at 1.52 Å, 3 Na at 2.30–2.54 Å
O ×1 at 0.3807 0.1992 0.6846; neighbours 1 P at 1.51 Å, 1 Fe at 2.00 Å
O ×1 at 0.3931 0.4843 0.6928; neighbours 1 P at 1.55 Å, 1 Fe at 1.92 Å, 1 Na at 2.87 Å
O ×1 at 0.3054 0.7742 0.6873; neighbours 1 P at 1.51 Å, 1 Fe at 2.06 Å, 1 Na at 2.55 Å
Volume 665.1 Å³ per formula unit, formation energy -2982 kcal/mol